Crystal structures (computed, machine-learned potential, ±3 kJ/mol per atom)

### Ca2MgC3O9
Space group C2/c (No. 15), 60 atoms in the conventional cell
Cell: a = 22.907 Å, b = 4.800 Å, c = 6.056 Å, β = 91.39 °
Ca ×8 at 0.4116 0.7561 0.8359; neighbours 6 O at 2.31–2.39 Å
Mg ×4 at 0.2500 0.2500 0.5000; neighbours 6 O at 2.04–2.21 Å
C ×4 at 0.5000 0.7307 0.2500; neighbours 3 O at 1.28 Å
C ×8 at 0.6750 0.2446 0.5823; neighbours 3 O at 1.28 Å
O ×8 at 0.3702 0.3685 0.9978; neighbours 1 C at 1.28 Å, 2 Ca at 2.31 Å
O ×8 at 0.5447 0.8632 0.3261; neighbours 1 C at 1.28 Å, 2 Ca at 2.31 Å
O ×8 at 0.7160 0.3851 0.6779; neighbours 1 C at 1.28 Å, 2 Mg at 2.18–2.21 Å
O ×8 at 0.3225 0.9775 0.9330; neighbours 1 C at 1.29 Å, 1 Mg at 2.04 Å, 1 Ca at 2.39 Å
O ×4 at 0.5000 0.4642 0.2500; neighbours 1 C at 1.28 Å, 2 Ca at 2.35 Å
Volume 166.4 Å³ per formula unit, formation energy -3540 kJ/mol

### Ba3LaRuIrO9
Space group P6_3mc (No. 186), 30 atoms in the conventional cell
Cell: a = 5.916 Å, c = 15.043 Å
Ba ×2 at 0.3333 0.6667 0.8951; neighbours 12 O at 2.81–3.38 Å
Ba ×2 at 0.6667 0.3333 0.1089; neighbours 12 O at 2.80–3.48 Å
Ba ×2 at 0.0000 0.0000 0.2494; neighbours 12 O at 2.95–2.97 Å
La ×2 at 0.0000 0.0000 0.0014; neighbours 6 O at 2.29–2.35 Å
Ir ×2 at 0.3333 0.6667 0.1678; neighbours 6 O at 1.95–2.05 Å, 1 Ru at 2.49 Å
Ru ×2 at 0.6667 0.3333 0.8331; neighbours 6 O at 1.90–2.03 Å, 1 Ir at 2.49 Å
O ×6 at 0.6428 0.8214 0.4032; neighbours 1 Ru at 1.90 Å, 1 La at 2.35 Å, 4 Ba at 2.95–3.48 Å
O ×6 at 0.3558 0.1779 0.5934; neighbours 1 Ir at 1.95 Å, 1 La at 2.29 Å, 4 Ba at 2.97–3.38 Å
O ×6 at 0.0175 0.5088 0.2514; neighbours 1 Ru at 2.03 Å, 1 Ir at 2.05 Å, 4 Ba at 2.80–2.96 Å
Volume 228.0 Å³ per formula unit, formation energy -3411 kJ/mol
Same arrangement of atoms: Ba3GdIrRuO9, Ba3PrIrRuO9, Ba3SmRuIrO9, Ba3NdIrRuO9

---

Crystal structures (±0.05 eV/atom)

La4RuCd
Space group F-43m (No. 216), 96 atoms in the conventional cell
Cell: a = 14.151 Å
La ×16 at 0.1534 0.1534 0.1534; neighbours 3 Ru at 2.98 Å, 9 La at 3.59–3.86 Å, 3 Cd at 3.61 Å
La ×24 at 0.5000 0.5000 0.6905; neighbours 2 Ru at 2.85 Å, 2 Cd at 3.63 Å, 10 La at 3.73–3.81 Å
La ×24 at 0.2500 0.0602 0.7500; neighbours 2 Cd at 3.46 Å, 10 La at 3.59–3.80 Å, 2 Ru at 3.59 Å
Cd ×16 at 0.0778 0.0778 0.9222; neighbours 3 Cd at 3.11 Å, 9 La at 3.46–3.63 Å
Ru ×16 at 0.6374 0.6374 0.3626; neighbours 9 La at 2.85–3.59 Å
Volume 177.1 Å³ per formula unit, formation energy −0.232 eV/atom
Same arrangement of atoms: MgDy4Ni, Ho4IrCd, MgDy4Rh, MgHo4Ni

Ca2B2SiO7
Space group P-42_1m (No. 113), 24 atoms in the conventional cell
Cell: a = 7.077 Å, c = 4.795 Å
Ca ×4 at 0.1604 0.6604 0.9896; neighbours 8 O at 2.32–2.57 Å
Si ×2 at 0.5000 0.5000 0.5000; neighbours 4 O at 1.64 Å
B ×4 at 0.8670 0.6330 0.4617; neighbours 4 O at 1.38–1.57 Å
O ×2 at 0.0000 0.5000 0.3405; neighbours 2 B at 1.45 Å, 2 Ca at 2.33 Å
O ×8 at 0.6764 0.5788 0.3128; neighbours 1 B at 1.57 Å, 1 Si at 1.64 Å, 2 Ca at 2.35–2.57 Å
O ×4 at 0.8559 0.6441 0.7491; neighbours 1 B at 1.38 Å, 3 Ca at 2.32–2.45 Å
Volume 120.1 Å³ per formula unit, formation energy −3.215 eV/atom
Same arrangement of atoms: Be2Dy2SiO7, K2MnV2O7, Be2Sm2GeO7, Be2Y2SiO7

Li2VP2O7
Space group P2_1 (No. 4), 24 atoms in the conventional cell
Cell: a = 4.998 Å, b = 8.308 Å, c = 7.031 Å, β = 109.50 °
Li ×2 at 0.1733 0.8503 0.6506; neighbours 4 O at 1.92–2.12 Å
Li ×2 at 0.2808 0.1674 0.0994; neighbours 4 O at 1.91–2.18 Å
V ×2 at 0.2076 0.4979 0.7209; neighbours 6 O at 2.07–2.17 Å
P ×2 at 0.3925 0.1811 0.5224; neighbours 4 O at 1.51–1.60 Å
P ×2 at 0.2052 0.7910 0.0849; neighbours 4 O at 1.51–1.60 Å
O ×2 at 0.0745 0.3150 0.8798; neighbours 1 P at 1.51 Å, 1 Li at 1.97 Å, 1 V at 2.12 Å
O ×2 at 0.1452 0.7007 0.8869; neighbours 1 P at 1.52 Å, 2 Li at 2.12–2.18 Å, 1 V at 2.13 Å
O ×2 at 0.2094 0.0325 0.4933; neighbours 1 P at 1.51 Å, 1 Li at 1.92 Å, 1 V at 2.14 Å
O ×2 at 0.2254 0.3348 0.5030; neighbours 1 P at 1.51 Å, 1 Li at 1.93 Å, 1 V at 2.07 Å
O ×2 at 0.4330 0.6846 0.6192; neighbours 1 P at 1.53 Å, 2 Li at 1.95–2.02 Å, 1 V at 2.17 Å
O ×2 at 0.6300 0.4443 0.9104; neighbours 1 P at 1.51 Å, 1 Li at 1.91 Å, 1 V at 2.13 Å
O ×2 at 0.6056 0.1682 0.7493; neighbours 2 P at 1.60 Å
Volume 137.6 Å³ per formula unit, formation energy −2.571 eV/atom

MgCoF4
Space group I-4 (No. 82), 24 atoms in the conventional cell
Cell: a = 4.908 Å, c = 10.716 Å
Mg ×4 at 0.0000 0.5000 0.5346; neighbours 6 F at 1.97–2.06 Å
Co ×4 at 0.5000 0.5000 0.7140; neighbours 6 F at 2.01–2.12 Å
F ×8 at 0.3073 0.2528 0.5782; neighbours 2 Mg at 1.97–1.99 Å, 1 Co at 2.12 Å
F ×8 at 0.2403 0.3141 0.8330; neighbours 2 Co at 2.01–2.02 Å, 1 Mg at 2.06 Å
Volume 64.5 Å³ per formula unit, formation energy −3.046 eV/atom
Same arrangement of atoms: MgMnF4

DyErTe2
Space group P4/mmm (No. 123), 4 atoms in the conventional cell
Cell: a = 4.299 Å, c = 6.079 Å
Dy ×1 at 0.0000 0.0000 0.0000; neighbours 6 Te at 3.04 Å, 8 Er at 4.30 Å, 4 Dy at 4.30 Å
Er ×1 at 0.5000 0.5000 0.5000; neighbours 6 Te at 3.04 Å, 8 Dy at 4.30 Å, 4 Er at 4.30 Å
Te ×1 at 0.0000 0.0000 0.5000; neighbours 2 Dy at 3.04 Å, 4 Er at 3.04 Å
Te ×1 at 0.5000 0.5000 0.0000; neighbours 2 Er at 3.04 Å, 4 Dy at 3.04 Å
Volume 112.4 Å³ per formula unit, formation energy −1.538 eV/atom
Same arrangement of atoms: HfMoC2, ThUTe2, ZrTiC2, PrUP2

Li3Fe3P4O16
Space group P-1 (No. 2), 52 atoms in the conventional cell
Cell: a = 8.391 Å, b = 8.888 Å, c = 8.986 Å, α = 104.11 °, β = 115.28 °, γ = 102.18 °
Li ×2 at 0.7954 0.5371 0.9915; neighbours 4 O at 1.95–2.15 Å
Li ×2 at 0.8081 0.1650 0.0418; neighbours 5 O at 1.92–2.42 Å
Li ×2 at 0.6027 0.3073 0.1361; neighbours 4 O at 1.89–2.05 Å
Fe ×2 at 0.0018 0.8031 0.5038; neighbours 6 O at 1.93–2.28 Å
Fe ×2 at 0.3527 0.8143 0.3781; neighbours 6 O at 1.92–2.30 Å
Fe ×2 at 0.2917 0.2594 0.2250; neighbours 6 O at 1.92–2.07 Å
P ×2 at 0.5656 0.6336 0.3362; neighbours 4 O at 1.52–1.56 Å
P ×2 at 0.0160 0.9245 0.1921; neighbours 4 O at 1.52–1.55 Å
P ×2 at 0.5580 0.0248 0.2269; neighbours 4 O at 1.48–1.59 Å
P ×2 at 0.0524 0.4730 0.3065; neighbours 4 O at 1.51–1.59 Å
O ×2 at 0.8283 0.7894 0.0444; neighbours 1 P at 1.52 Å, 1 Fe at 2.07 Å, 1 Li at 2.11 Å
O ×2 at 0.4561 0.8666 0.0700; neighbours 1 P at 1.48 Å, 2 Li at 1.89–1.92 Å
O ×2 at 0.8487 0.4235 0.1633; neighbours 1 P at 1.52 Å, 3 Li at 1.98–2.17 Å
O ×2 at 0.3900 0.6641 0.2137; neighbours 1 P at 1.54 Å, 1 Fe at 1.92 Å, 1 Li at 1.95 Å
O ×2 at 0.7368 0.7227 0.3304; neighbours 1 P at 1.52 Å, 1 Fe at 1.93 Å
O ×2 at 0.1747 0.8624 0.1907; neighbours 1 P at 1.55 Å, 1 Fe at 1.93 Å, 1 Li at 2.11 Å
O ×2 at 0.5172 0.4465 0.2697; neighbours 1 P at 1.52 Å, 1 Li at 1.97 Å, 1 Fe at 2.05 Å
O ×2 at 0.7619 0.1109 0.2744; neighbours 1 P at 1.54 Å, 1 Fe at 1.93 Å, 1 Li at 2.42 Å
O ×2 at 0.1616 0.4191 0.2160; neighbours 1 P at 1.54 Å, 1 Fe at 1.96 Å, 1 Li at 2.15 Å
O ×2 at 0.4490 0.1421 0.1931; neighbours 1 P at 1.53 Å, 1 Fe at 1.92 Å, 1 Li at 2.05 Å
O ×2 at 0.5799 0.7123 0.5186; neighbours 1 P at 1.56 Å, 2 Fe at 2.00–2.30 Å
O ×2 at 0.0350 0.9587 0.3772; neighbours 1 P at 1.55 Å, 2 Fe at 2.04–2.28 Å
O ×2 at 0.1401 0.6700 0.3944; neighbours 1 P at 1.59 Å, 2 Fe at 2.05–2.17 Å
O ×2 at 0.9234 0.6060 0.5575; neighbours 1 P at 1.51 Å, 1 Fe at 1.98 Å
O ×2 at 0.0467 0.0922 0.1693; neighbours 1 P at 1.54 Å, 1 Fe at 2.04 Å, 1 Li at 2.17 Å
O ×2 at 0.4318 0.9976 0.5999; neighbours 1 P at 1.59 Å, 2 Fe at 1.97–2.09 Å
Volume 274.2 Å³ per formula unit, formation energy −2.328 eV/atom

Rb4LiSe4O14
Space group P1 (No. 1), 23 atoms in the conventional cell
Cell: a = 7.099 Å, b = 7.598 Å, c = 8.660 Å, α = 109.32 °, β = 91.29 °, γ = 99.96 °
Rb ×1 at 0.6585 0.3925 0.3256; neighbours 7 O at 2.72–3.13 Å
Rb ×1 at 0.8331 0.1329 0.7074; neighbours 9 O at 2.83–3.61 Å
Rb ×1 at 0.3159 0.7083 0.7988; neighbours 8 O at 2.74–3.21 Å
Rb ×1 at 0.1992 0.8410 0.3807; neighbours 7 O at 2.88–3.37 Å
Li ×1 at 0.8380 0.5080 0.0237; neighbours 4 O at 1.85–2.00 Å
Se ×1 at 0.6774 0.8717 0.1995; neighbours 3 O at 1.64–1.66 Å
Se ×1 at 0.8043 0.6610 0.7413; neighbours 4 O at 1.64 Å
Se ×1 at 0.3765 0.2326 0.8641; neighbours 4 O at 1.60–1.80 Å
Se ×1 at 0.1310 0.2645 0.1641; neighbours 4 O at 1.60–1.79 Å
O ×1 at 0.4578 0.7670 0.1210; neighbours 1 Se at 1.64 Å, 2 Rb at 2.81–2.91 Å
O ×1 at 0.9302 0.5676 0.8449; neighbours 1 Se at 1.65 Å, 1 Li at 1.85 Å, 2 Rb at 2.85–3.06 Å
O ×1 at 0.5775 0.3434 0.9684; neighbours 1 Se at 1.61 Å, 1 Li at 1.99 Å, 2 Rb at 3.02–3.12 Å
O ×1 at 0.9460 0.3098 0.0823; neighbours 1 Se at 1.62 Å, 1 Li at 2.00 Å, 2 Rb at 2.96–3.10 Å
O ×1 at 0.8057 0.7144 0.2162; neighbours 1 Se at 1.66 Å, 1 Li at 1.92 Å, 2 Rb at 2.94 Å
O ×1 at 0.6109 0.5036 0.6526; neighbours 1 Se at 1.64 Å, 3 Rb at 2.72–3.61 Å
O ×1 at 0.2306 0.3527 0.8229; neighbours 1 Se at 1.60 Å, 2 Rb at 2.74–2.98 Å
O ×1 at 0.2850 0.4531 0.2634; neighbours 1 Se at 1.61 Å, 2 Rb at 2.84–2.96 Å
O ×1 at 0.6664 0.0287 0.3825; neighbours 1 Se at 1.65 Å, 3 Rb at 2.83–3.37 Å
O ×1 at 0.9365 0.7115 0.6025; neighbours 1 Se at 1.64 Å, 4 Rb at 2.99–3.25 Å
O ×1 at 0.3979 0.0454 0.7143; neighbours 1 Se at 1.61 Å, 3 Rb at 2.86–3.05 Å
O ×1 at 0.0765 0.1161 0.2589; neighbours 1 Se at 1.60 Å, 1 Rb at 2.88 Å
O ×1 at 0.7447 0.8542 0.8647; neighbours 1 Se at 1.64 Å, 2 Rb at 2.87–3.03 Å
O ×1 at 0.2504 0.1282 0.0001; neighbours 2 Se at 1.79 Å, 1 Rb at 3.21 Å
Volume 432.5 Å³ per formula unit, formation energy −1.350 eV/atom

CdGd3AlS7
Space group P6_3 (No. 173), 24 atoms in the conventional cell
Cell: a = 9.694 Å, c = 6.199 Å
Gd ×6 at 0.7730 0.1539 0.2189; neighbours 8 S at 2.76–3.73 Å
Al ×2 at 0.6667 0.3333 0.6428; neighbours 4 S at 2.24 Å
Cd ×2 at 0.0000 0.0000 0.0262; neighbours 6 S at 2.60–2.74 Å
S ×6 at 0.8524 0.1101 0.7956; neighbours 2 Cd at 2.60–2.74 Å, 4 Gd at 2.83–3.73 Å
S ×6 at 0.9071 0.4293 0.4885; neighbours 1 Al at 2.25 Å, 3 Gd at 2.76–3.02 Å
S ×2 at 0.6667 0.3333 0.0039; neighbours 1 Al at 2.24 Å, 3 Gd at 2.77 Å
Volume 252.2 Å³ per formula unit, formation energy −1.872 eV/atom
Same arrangement of atoms: CoSm3AlS7, CoSm3GaS7, CoDy3GaS7, CoTb3GaS7